# Lowest-energy products of mixtures of solids, 0 K (computed)

OsTe2 + Li2Te: no products of lower energy found
SbBr3 + Ti -> Sb + TiBr3   -289 ± 10 kJ/mol
Bi2Se3 + Al2Se3: no products of lower energy found
MgS + BeS: no products of lower energy found
SnO2 + Re: no products of lower energy found
HfTe2 + Tl: no products of lower energy found


18 CeSe2 + 18 Pd -> 9 Ce2Se3 + Pd4Se + 2 Pd7Se4   -2.85 ± 1.5 eV
CoBr2 + CuBr2: no products of lower energy found
NdBr3 + IrBr3: no products of lower energy found
CuO + HfO2: no products of lower energy found
WO3 + MgO -> MgWO4   -0.72 ± 0.1 eV
IrTe2 + 2 Mg -> Ir + 2 MgTe   -3.32 ± 0.19 eV